Mg6LAl in Amm2 (No. 38): L = V, Mn, Fe, Co and Ni (computed, ±1.2 kcal/mol per atom)

| compound | a (Å) | b (Å) | c (Å) | volume per formula unit (Å³) | L–Al distance (Å) | energy of formation (kcal/mol) |
| --- | --- | --- | --- | --- | --- | --- |
| Mg6VAl | 4.894 | 6.179 | 10.725 | 162.2 | 2.90 | 24 |
| Mg6MnAl | 4.932 | 6.197 | 10.715 | 163.8 | 2.97 | 9 |
| Mg6FeAl | 4.827 | 6.122 | 10.605 | 156.7 | 2.86 | 23 |
| Mg6CoAl | 4.756 | 6.089 | 10.547 | 152.7 | 2.79 | 17 |
| Mg6NiAl | 4.750 | 6.105 | 10.541 | 152.8 | 2.79 | 4 |